Isostructural X2Fe3Si5, X = Sm, Tb, Dy, Ho, Er, Tm, Yb and Lu, P4/mnc (No. 128) (computed, ±5 kJ/mol per atom)

- Sm2Fe3Si5: a 10.430 Å, c 5.538 Å, volume per formula unit 150.6 Å³, X–Si distance 2.79 Å, formation energy from the elements -605 kJ/mol
- Tb2Fe3Si5: a 10.372 Å, c 5.466 Å, volume per formula unit 147.0 Å³, X–Si distance 2.75 Å, formation energy from the elements -623 kJ/mol
- Dy2Fe3Si5: a 10.350 Å, c 5.447 Å, volume per formula unit 145.9 Å³, X–Si distance 2.75 Å, formation energy from the elements -626 kJ/mol
- Ho2Fe3Si5: a 10.334 Å, c 5.428 Å, volume per formula unit 144.9 Å³, X–Si distance 2.74 Å, formation energy from the elements -627 kJ/mol
- Er2Fe3Si5: a 10.316 Å, c 5.411 Å, volume per formula unit 143.9 Å³, X–Si distance 2.73 Å, formation energy from the elements -628 kJ/mol
- Tm2Fe3Si5: a 10.300 Å, c 5.396 Å, volume per formula unit 143.1 Å³, X–Si distance 2.72 Å, formation energy from the elements -619 kJ/mol
- Yb2Fe3Si5: a 10.317 Å, c 5.389 Å, volume per formula unit 143.4 Å³, X–Si distance 2.73 Å, formation energy from the elements -501 kJ/mol
- Lu2Fe3Si5: a 10.277 Å, c 5.374 Å, volume per formula unit 141.9 Å³, X–Si distance 2.71 Å, formation energy from the elements -614 kJ/mol


MgFeSiO4 polymorphs (±1.1 kcal/mol)

a) Pnma, 73.6 Å³ per formula unit, energy above the lowest 0.0 kcal/mol; a = 10.302 Å, b = 6.036 Å, c = 4.737 Å
   Mg (0.000, 0.500, 0.500): 6 O at 2.06–2.14 Å
   Fe (0.722, 0.750, 0.516): 6 O at 2.06–2.26 Å
   Si (0.093, 0.250, 0.926): 4 O at 1.61–1.65 Å
   O (0.087, 0.250, 0.265): 1 Si at 1.61 Å, 2 Mg at 2.08 Å, 1 Fe at 2.22 Å
   O (0.449, 0.250, 0.727): 1 Si at 1.65 Å, 2 Mg at 2.06 Å, 1 Fe at 2.11 Å
   O (0.162, 0.466, 0.779): 1 Si at 1.64 Å, 2 Fe at 2.06–2.26 Å, 1 Mg at 2.14 Å
b) Pnma, 73.4 Å³ per formula unit, energy above the lowest 0.1 kcal/mol; a = 10.264 Å, b = 5.960 Å, c = 4.799 Å
   Mg (0.278, 0.750, 0.993): 6 O at 2.03–2.21 Å
   Fe (0.000, 0.000, 0.000): 6 O at 2.11–2.20 Å
   Si (0.098, 0.750, 0.430): 4 O at 1.62–1.65 Å
   O (0.097, 0.750, 0.769): 1 Si at 1.62 Å, 2 Fe at 2.11 Å, 1 Mg at 2.15 Å
   O (0.450, 0.750, 0.203): 1 Si at 1.65 Å, 1 Mg at 2.03 Å, 2 Fe at 2.12 Å
   O (0.167, 0.966, 0.283): 1 Si at 1.63 Å, 2 Mg at 2.05–2.21 Å, 1 Fe at 2.20 Å